Crystal structures of AgAu2In (computed, ±7 meV/atom)

1) Fm-3m, 70.2 Å³ per formula unit, energy above the lowest 17 meV/atom
   In: 8 Au at 2.84 Å, 6 Ag at 3.27 Å
   Ag: 8 Au at 2.84 Å, 6 In at 3.27 Å
   Au: 4 Ag at 2.84 Å, 4 In at 2.84 Å, 6 Au at 3.27 Å

2) I-4m2, 69.9 Å³ per formula unit, energy above the lowest 0 meV/atom
   In: 8 Au at 2.88–2.93 Å, 4 Ag at 2.93 Å
   Ag: 8 Au at 2.88–2.93 Å, 4 In at 2.93 Å
   Au: 4 In at 2.88 Å, 4 Ag at 2.93 Å, 4 Au at 2.93 Å
   Au: 4 Ag at 2.88 Å, 4 In at 2.93 Å, 4 Au at 2.93 Å